## Relaxed crystal structures (computed, machine-learned potential, ±0.05 eV/atom)

EuIr2B2
Space group Fddd (No. 70), 40 atoms in the conventional cell, origin choice 2
Cell: a = 6.050 Å, b = 9.323 Å, c = 10.601 Å
Eu ×8 at 0.1250 0.6250 0.6250; neighbours 10 B at 3.01–3.45 Å, 10 Ir at 3.05–3.92 Å, 4 Eu at 3.84 Å
B ×16 at 0.1250 0.9481 0.6250; neighbours 4 Ir at 2.09–2.15 Å, 5 Eu at 3.01–3.45 Å
Ir ×16 at 0.1250 0.6250 0.2555; neighbours 4 B at 2.09–2.15 Å, 3 Ir at 2.77 Å, 5 Eu at 3.05–3.92 Å
Volume 74.7 Å³ per formula unit, formation energy -0.597 eV/atom

---

YbBr
Space group P-6m2 (No. 187), 2 atoms in the conventional cell
Cell: a = 3.825 Å, c = 4.451 Å
Yb ×1 at 0.6667 0.3333 0.5000; neighbours 6 Br at 3.13 Å
Br ×1 at 0.0000 0.0000 0.0000; neighbours 6 Yb at 3.13 Å
Volume 56.4 Å³ per formula unit, formation energy -1.372 eV/atom
Same arrangement of atoms: SmBr, CaBr

---

AgH12C4NSe5
Space group Cc (No. 9), 92 atoms in the conventional cell
Cell: a = 11.181 Å, b = 18.381 Å, c = 7.438 Å, β = 125.54 °
Ag ×4 at 0.3408 0.0184 0.3009; neighbours 4 Se at 2.63–2.72 Å
H ×4 at 0.1885 0.1398 0.8488; neighbours 1 C at 1.09 Å
H ×4 at 0.1475 0.2240 0.9223; neighbours 1 C at 1.09 Å
H ×4 at 0.1710 0.1427 0.0724; neighbours 1 C at 1.09 Å
H ×4 at 0.9415 0.1585 0.0090; neighbours 1 C at 1.09 Å
H ×4 at 0.9136 0.2412 0.8631; neighbours 1 C at 1.09 Å
H ×4 at 0.7785 0.1704 0.7346; neighbours 1 C at 1.09 Å
H ×4 at 0.9342 0.2431 0.5631; neighbours 1 C at 1.09 Å
H ×4 at 0.9735 0.1612 0.4764; neighbours 1 C at 1.09 Å
H ×4 at 0.7974 0.1731 0.4262; neighbours 1 C at 1.09 Å
H ×4 at 0.8264 0.0619 0.6175; neighbours 1 C at 1.09 Å
H ×4 at 0.9997 0.0490 0.6578; neighbours 1 C at 1.09 Å
H ×4 at 0.9905 0.0473 0.8894; neighbours 1 C at 1.09 Å
C ×4 at 0.1320 0.1653 0.9119; neighbours 3 H at 1.09 Å, 1 N at 1.49 Å
C ×4 at 0.8951 0.1828 0.8476; neighbours 3 H at 1.09 Å, 1 N at 1.49 Å
C ×4 at 0.9145 0.1848 0.5381; neighbours 3 H at 1.09 Å, 1 N at 1.49 Å
C ×4 at 0.9446 0.0710 0.7276; neighbours 3 H at 1.09 Å, 1 N at 1.49 Å
Se ×4 at 0.6985 0.4310 0.9571; neighbours 1 Se at 2.34 Å, 2 Ag at 2.63 Å
Se ×4 at 0.8201 0.3211 0.1216; neighbours 2 Se at 2.34 Å
Se ×4 at 0.0685 0.3512 0.3658; neighbours 2 Se at 2.34–2.35 Å
Se ×4 at 0.0753 0.4366 0.6075; neighbours 2 Se at 2.33–2.35 Å, 1 Ag at 2.72 Å
Se ×4 at 0.5198 0.1210 0.3299; neighbours 1 Se at 2.33 Å, 1 Ag at 2.67 Å
N ×4 at 0.9715 0.1508 0.7560; neighbours 4 C at 1.49 Å
Volume 311.0 Å³ per formula unit, formation energy -0.124 eV/atom

---

MgHoPd
Space group P-62m (No. 189), 9 atoms in the conventional cell
Cell: a = 7.364 Å, c = 4.012 Å
Ho ×3 at 0.5876 0.0000 0.0000; neighbours 5 Pd at 2.99–3.04 Å, 6 Mg at 3.22–3.32 Å, 6 Ho at 3.85–4.01 Å
Mg ×3 at 0.2452 0.0000 0.5000; neighbours 4 Pd at 2.70–2.84 Å, 2 Mg at 3.13 Å, 6 Ho at 3.22–3.32 Å
Pd ×2 at 0.3333 0.6667 0.5000; neighbours 3 Mg at 2.84 Å, 6 Ho at 2.99 Å
Pd ×1 at 0.0000 0.0000 0.0000; neighbours 6 Mg at 2.70 Å, 3 Ho at 3.04 Å
Volume 62.8 Å³ per formula unit, formation energy -0.695 eV/atom
Same arrangement of atoms: ErAuIn, MgSmAu, SmIrSn, NdPdIn

---

Sr3Mn2N4
Space group Pnna (No. 52), 36 atoms in the conventional cell
Cell: a = 5.872 Å, b = 9.999 Å, c = 9.511 Å
Sr ×8 at 0.6108 0.6572 0.4151; neighbours 6 N at 2.52–3.24 Å
Sr ×4 at 0.7500 0.0000 0.4014; neighbours 6 N at 2.66–2.83 Å
Mn ×4 at 0.7500 0.0000 0.7335; neighbours 4 N at 1.85–1.89 Å, 2 Mn at 2.58 Å
Mn ×4 at 0.6424 0.7500 0.7500; neighbours 4 N at 2.00–2.07 Å, 2 Mn at 2.58 Å
N ×8 at 0.8668 0.8605 0.6280; neighbours 2 Mn at 1.85–2.07 Å, 5 Sr at 2.52–3.24 Å
N ×8 at 0.5105 0.9169 0.8333; neighbours 2 Mn at 1.89–2.00 Å, 4 Sr at 2.57–2.83 Å
Volume 139.6 Å³ per formula unit, formation energy -0.682 eV/atom

---

Co2ZnGa
Space group Imm2 (No. 44), 8 atoms in the conventional cell
Cell: a = 2.926 Å, b = 4.022 Å, c = 8.298 Å
Zn ×2 at 0.0000 0.5000 0.1317; neighbours 8 Co at 2.49–2.87 Å, 4 Ga at 2.65–2.79 Å, 2 Zn at 2.93 Å
Ga ×2 at 0.0000 0.0000 0.3649; neighbours 8 Co at 2.49–2.92 Å, 4 Zn at 2.65–2.79 Å, 2 Ga at 2.93 Å
Co ×2 at 0.5000 0.0000 0.1194; neighbours 6 Co at 2.44–2.98 Å, 4 Zn at 2.49 Å, 4 Ga at 2.51–2.92 Å
Co ×2 at 0.5000 0.5000 0.3841; neighbours 6 Co at 2.44–2.98 Å, 4 Ga at 2.49 Å, 4 Zn at 2.55–2.87 Å
Volume 48.8 Å³ per formula unit, formation energy -0.100 eV/atom